Relaxed crystal structures (calculated, machine-learned potential, ±5 kJ/mol per atom)

### Li3CoO3
Space group P-1 (No. 2), 14 atoms in the conventional cell
Cell: a = 5.157 Å, b = 5.284 Å, c = 5.610 Å, α = 62.40 °, β = 89.33 °, γ = 87.98 °
Li ×2 at 0.0997 0.4783 0.8103
Li ×2 at 0.1235 0.9952 0.2062
Li ×2 at 0.4486 0.7430 0.9956
Co ×2 at 0.3409 0.2964 0.4998
O ×2 at 0.2342 0.0783 0.8366
O ×2 at 0.2478 0.3689 0.1624
O ×2 at 0.2915 0.6716 0.4875
Volume 67.7 Å³ per formula unit, formation energy −1206 kJ/mol

### NiRe2O8
Space group P-3m1 (No. 164), 11 atoms in the conventional cell
Cell: a = 5.672 Å, c = 6.121 Å
Re ×2 at 0.3333 0.6667 0.2826
Ni ×1 at 0.0000 0.0000 0.0000
O ×2 at 0.6667 0.3333 0.4376
O ×6 at 0.8330 0.1670 0.8105
Volume 170.6 Å³ per formula unit, formation energy −1628 kJ/mol
Same arrangement of atoms: MgAl2H8, ZnRe2O8

### HoAg2
Space group I4/mmm (No. 139), 6 atoms in the conventional cell
Cell: a = 3.655 Å, c = 9.176 Å
Ho ×2 at 0.0000 0.0000 0.0000
Ag ×4 at 0.0000 0.0000 0.3284
Volume 61.3 Å³ per formula unit, formation energy −85 kJ/mol
Same arrangement of atoms: TiAu2, YAg2, HoAu2, MoSi2

### Ba2BiIrO6
Space group P-1 (No. 2), 10 atoms in the conventional cell
Cell: a = 5.944 Å, b = 5.947 Å, c = 5.949 Å, α = 60.55 °, β = 60.74 °, γ = 60.17 °
Ba ×2 at 0.7506 0.2496 0.7472
Bi ×1 at 0.0000 0.5000 0.0000
Ir ×1 at 0.5000 0.0000 0.5000
O ×2 at 0.7592 0.2052 0.2830
O ×2 at 0.7535 0.7294 0.3074
O ×2 at 0.6824 0.7811 0.7801
Volume 150.3 Å³ per formula unit, formation energy −1815 kJ/mol

* * *

Relaxed crystal structures (±0.07 eV per atom)

### Sr7Nb34O52
Space group P1 (No. 1), 93 atoms in the conventional cell
Cell: a = 8.249 Å, b = 12.655 Å, c = 12.668 Å, α = 84.03 °, β = 71.03 °, γ = 70.99 °
Sr: neighbours 12 O at 2.64–3.27 Å
Nb: neighbours 4 to 6 O at 1.90–2.24 Å, 0 to 4 Nb at 2.82–2.89 Å
O: neighbours 2 to 4 Nb at 1.90–2.24 Å, 0 to 4 Sr at 2.64–3.27 Å
Volume 1182.3 Å³ per formula unit, formation energy -246.00 eV per formula unit

### PmPuAu2
Space group Fm-3m (No. 225), 16 atoms in the conventional cell
Cell: a = 7.227 Å
Pm ×4 at 0.0000 0.0000 0.0000; neighbours 8 Au at 3.13 Å, 6 Pu at 3.61 Å
Pu ×4 at 0.0000 0.5000 0.0000; neighbours 8 Au at 3.13 Å, 6 Pm at 3.61 Å
Au ×8 at 0.2500 0.2500 0.2500; neighbours 4 Pu at 3.13 Å, 4 Pm at 3.13 Å
Volume 94.4 Å³ per formula unit, formation energy -2.59 eV per formula unit